## Crystal structures of Sr2ZnMoO6 (calculated, ±6 kJ/mol)

A) Fm-3m, 123.1 Å³ per formula unit, relative energy 10.6 kJ/mol; a = 7.896 Å
   Sr (0.250, 0.750, 0.250): 12 O at 2.79 Å
   Zn (0.000, 0.500, 0.500): 6 O at 2.05 Å
   Mo (0.500, 0.000, 0.000): 6 O at 1.90 Å
   O (0.000, 0.760, 0.500): 1 Mo at 1.90 Å, 1 Zn at 2.05 Å, 4 Sr at 2.79 Å
B) I4/m, 122.5 Å³ per formula unit, relative energy 0.0 kJ/mol; a = 5.536 Å, c = 7.997 Å
   Sr (0.500, 0.000, 0.250): 12 O at 2.58–3.04 Å
   Zn (0.000, 0.000, 0.500): 6 O at 2.07–2.09 Å
   Mo (0.000, 0.000, 0.000): 6 O at 1.90 Å
   O (0.696, 0.782, 0.500): 1 Mo at 1.90 Å, 1 Zn at 2.07 Å, 4 Sr at 2.58–3.04 Å
   O (0.000, 0.000, 0.239): 1 Mo at 1.91 Å, 1 Zn at 2.09 Å, 4 Sr at 2.77 Å

---

## Relaxed crystal structures (±0.7 kcal/mol per atom)

### Zn4Mo3O12
Space group Pnma (No. 62), 76 atoms in the conventional cell
Cell: a = 5.143 Å, b = 10.696 Å, c = 16.911 Å
Zn ×4 at 0.7668 0.7500 0.1954; neighbours 6 O at 2.08–2.20 Å
Zn ×8 at 0.7304 0.5731 0.0276; neighbours 6 O at 2.01–2.27 Å
Zn ×4 at 0.5905 0.7500 0.7492; neighbours 6 O at 2.02–2.08 Å
Mo ×4 at 0.7679 0.7500 0.5536; neighbours 4 O at 1.75–1.80 Å
Mo ×8 at 0.7902 0.0347 0.8326; neighbours 5 O at 1.80–2.40 Å
O ×8 at 0.5887 0.5044 0.9222; neighbours 1 Mo at 1.88 Å, 2 Zn at 2.02–2.06 Å
O ×8 at 0.5269 0.1234 0.7761; neighbours 2 Mo at 1.91–2.40 Å, 2 Zn at 2.08–2.20 Å
O ×8 at 0.5761 0.6166 0.5381; neighbours 1 Mo at 1.75 Å, 2 Zn at 2.15–2.27 Å
O ×4 at 0.8499 0.7500 0.6546; neighbours 1 Mo at 1.76 Å, 2 Zn at 2.04–2.08 Å
O ×8 at 0.8374 0.6192 0.7923; neighbours 1 Mo at 1.80 Å, 2 Zn at 2.02 Å
O ×4 at 0.5495 0.7500 0.0094; neighbours 1 Mo at 1.80 Å, 2 Zn at 2.13 Å
O ×8 at 0.5437 0.1253 0.6192; neighbours 1 Mo at 1.82 Å, 2 Zn at 2.01–2.10 Å
Volume 232.6 Å³ per formula unit, formation energy -797 kcal/mol

### ZnMo2O4
Space group P1 (No. 1), 14 atoms in the conventional cell
Cell: a = 2.764 Å, b = 7.613 Å, c = 7.649 Å, α = 83.21 °, β = 79.84 °, γ = 80.44 °
Zn ×1 at 0.6459 0.1261 0.0595; neighbours 2 O at 1.97–2.00 Å, 2 Zn at 2.44–2.46 Å
Zn ×1 at 0.3211 0.9085 0.9201; neighbours 2 O at 1.96–1.99 Å, 2 Zn at 2.44–2.46 Å
Mo ×1 at 0.6311 0.5532 0.1876; neighbours 6 O at 1.90–2.15 Å, 2 Mo at 2.76 Å
Mo ×1 at 0.1710 0.1652 0.4861; neighbours 6 O at 2.06–2.09 Å, 4 Mo at 2.60–2.76 Å
Mo ×1 at 0.8188 0.8678 0.4918; neighbours 6 O at 2.06–2.09 Å, 4 Mo at 2.60–2.76 Å
Mo ×1 at 0.3584 0.4798 0.7904; neighbours 6 O at 1.90–2.15 Å, 2 Mo at 2.76 Å
O ×1 at 0.8524 0.6340 0.6605; neighbours 3 Mo at 2.00–2.07 Å
O ×1 at 0.4546 0.7466 0.3338; neighbours 3 Mo at 1.90–2.09 Å
O ×1 at 0.5351 0.2863 0.6441; neighbours 3 Mo at 1.90–2.09 Å
O ×1 at 0.1374 0.3988 0.3172; neighbours 3 Mo at 2.00–2.07 Å
O ×1 at 0.1815 0.6598 0.9961; neighbours 1 Zn at 1.99 Å, 3 Mo at 2.09–2.15 Å
O ×1 at 0.7949 0.0875 0.3048; neighbours 1 Zn at 1.97 Å, 3 Mo at 2.06 Å
O ×1 at 0.8079 0.3725 0.9821; neighbours 1 Zn at 2.00 Å, 3 Mo at 2.09–2.15 Å
O ×1 at 0.1952 0.9454 0.6728; neighbours 1 Zn at 1.96 Å, 3 Mo at 2.06 Å
Volume 77.8 Å³ per formula unit, formation energy -271 kcal/mol

### ZnMo2O5
Space group Cmcm (No. 63), 32 atoms in the conventional cell
Cell: a = 3.694 Å, b = 10.527 Å, c = 11.301 Å
Zn ×4 at 0.5000 0.3764 0.7500; neighbours 6 O at 2.03–2.28 Å
Mo ×8 at 0.0000 0.1830 0.5977; neighbours 5 O at 1.71–2.10 Å
O ×4 at 0.5000 0.2033 0.2500; neighbours 2 Zn at 2.03 Å, 2 Mo at 2.10 Å
O ×8 at 0.0000 0.2356 0.0775; neighbours 3 Mo at 2.05 Å, 1 Zn at 2.28 Å
O ×8 at 0.0000 0.0240 0.6282; neighbours 1 Mo at 1.71 Å, 1 Zn at 2.08 Å
Volume 109.8 Å³ per formula unit, formation energy -291 kcal/mol

### ZnMo3O14
Space group Cm (No. 8), 36 atoms in the conventional cell
Cell: a = 18.363 Å, b = 3.663 Å, c = 8.852 Å, β = 105.29 °
Zn ×2 at 0.1415 0.0000 0.5742; neighbours 4 O at 1.95–2.00 Å
Mo ×2 at 0.4809 0.5000 0.2160; neighbours 6 O at 1.67–2.52 Å
Mo ×2 at 0.0074 0.0000 0.8067; neighbours 6 O at 1.67–2.47 Å
Mo ×2 at 0.1220 0.5000 0.1083; neighbours 6 O at 1.68–2.45 Å
O ×2 at 0.4982 0.0000 0.1645; neighbours 3 Mo at 1.93–2.45 Å
O ×2 at 0.0179 0.5000 0.8798; neighbours 3 Mo at 1.94–2.39 Å
O ×2 at 0.0854 0.0000 0.0800; neighbours 4 Mo at 1.94–2.52 Å
O ×2 at 0.4391 0.5000 0.9695; neighbours 2 Mo at 2.11–2.15 Å
O ×2 at 0.1799 0.5000 0.5922; neighbours 2 Zn at 1.95 Å
O ×2 at 0.2940 0.0000 0.3523
O ×2 at 0.0510 0.0000 0.3931; neighbours 1 Mo at 1.75 Å, 1 Zn at 1.98 Å
O ×2 at 0.3994 0.5000 0.2663; neighbours 1 Mo at 1.67 Å
O ×2 at 0.4387 0.5000 0.6401; neighbours 1 Mo at 1.67 Å
O ×2 at 0.0907 0.0000 0.7477; neighbours 1 Mo at 1.74 Å, 1 Zn at 2.00 Å
O ×2 at 0.1687 0.5000 0.3010; neighbours 1 Mo at 1.69 Å
O ×2 at 0.1894 0.5000 0.0121; neighbours 1 Mo at 1.68 Å
O ×2 at 0.2917 0.0000 0.8601; neighbours 1 O at 1.21 Å
O ×2 at 0.3236 0.0000 0.7570; neighbours 1 O at 1.21 Å
Volume 287.2 Å³ per formula unit, formation energy -479 kcal/mol

---

## Crystal structures of MgZn2Mo3O8 (±9 kJ/mol)

A) P1, 153.3 Å³ per formula unit, relative energy 127.4 kJ/mol; a = 5.146 Å, b = 5.753 Å, c = 6.153 Å, α = 62.7 °, β = 73.2 °, γ = 89.4 °
   Mg: 6 O at 1.91–2.46 Å
   Zn: 4 to 6 O at 1.91–2.25 Å
   Mo: 6 O at 1.94–2.22 Å, 2 Mo at 2.51–2.70 Å
   O: 0 to 1 Mg at 1.91–2.46 Å, 1 to 2 Zn at 1.91–2.25 Å, 2 to 3 Mo at 1.94–2.22 Å
B) Cm, 152.3 Å³ per formula unit, relative energy 0.0 kJ/mol; a = 10.758 Å, b = 5.774 Å, c = 5.151 Å, β = 107.9 °
   Mg: 6 O at 1.94–2.19 Å
   Zn: 4 O at 1.82–2.16 Å
   Mo: 6 O at 2.02–2.21 Å, 2 Mo at 2.48–2.57 Å
   O: 1 Zn at 1.82–2.16 Å, 2 to 3 Mo at 2.02–2.21 Å, 0 to 1 Mg at 1.94–2.19 Å
C) P1, 152.1 Å³ per formula unit, relative energy 94.1 kJ/mol; a = 5.058 Å, b = 5.757 Å, c = 6.399 Å, α = 115.8 °, β = 110.2 °, γ = 93.9 °
   Mg: 5 O at 1.99–2.12 Å
   Zn: 4 to 5 O at 1.87–2.13 Å
   Mo: 6 O at 1.95–2.26 Å, 2 Mo at 2.52 Å
   O: 0 to 2 Zn at 1.87–2.13 Å, 0 to 1 Mg at 1.99–2.12 Å, 2 to 3 Mo at 1.95–2.26 Å

---

## Crystal structures of ZnMoO4 (±0.9 kcal/mol)

A) P-1, 86.0 Å³ per formula unit, energy above the lowest 3.3 kcal/mol; a = 6.946 Å, b = 8.350 Å, c = 9.664 Å, α = 96.5 °, β = 106.9 °, γ = 101.7 °
   Zn: 5 to 6 O at 1.95–2.21 Å
   Mo: 4 O at 1.72–1.81 Å
   O: 1 Mo at 1.72–1.81 Å, 1 to 2 Zn at 1.95–2.21 Å
B) P2/c, 65.1 Å³ per formula unit, energy above the lowest 0.0 kcal/mol; a = 4.678 Å, b = 5.712 Å, c = 4.869 Å, β = 90.2 °
   Zn: 6 O at 2.00–2.26 Å
   Mo: 6 O at 1.77–2.16 Å
   O: 1 to 2 Mo at 1.77–2.16 Å, 1 to 2 Zn at 2.00–2.26 Å